Relaxed crystal structures (calculated, from a machine-learned potential, ±0.7 kcal/mol per atom)

Na3PrV2O8
Space group C2/c (No. 15), 168 atoms in the conventional cell
Cell: a = 29.221 Å, b = 5.550 Å, c = 14.074 Å, β = 91.02 °
Na ×8 at 0.8446 0.0107 0.2387; neighbours 7 O at 2.25–3.02 Å
Na ×8 at 0.7203 0.0298 0.3231; neighbours 6 O at 2.31–2.93 Å
Na ×8 at 0.9471 0.9445 0.5801; neighbours 6 O at 2.32–2.98 Å
Na ×8 at 0.6207 0.0173 0.6478; neighbours 6 O at 2.27–2.83 Å
Na ×4 at 0.0000 0.5000 0.5000; neighbours 6 O at 2.37–2.53 Å
Pr ×8 at 0.6763 0.4491 0.0138; neighbours 8 O at 2.33–2.85 Å
Pr ×4 at 0.0000 0.6025 0.2500; neighbours 8 O at 2.37–2.85 Å
V ×8 at 0.7719 0.4858 0.3963; neighbours 4 O at 1.69–1.72 Å
V ×8 at 0.6115 0.0371 0.3966; neighbours 4 O at 1.69–1.73 Å
V ×8 at 0.9426 0.0458 0.3485; neighbours 4 O at 1.70–1.73 Å
O ×8 at 0.6264 0.8770 0.4968; neighbours 1 V at 1.72 Å, 2 Na at 2.27–2.98 Å, 1 Pr at 2.33 Å
O ×8 at 0.7034 0.2809 0.6352; neighbours 1 V at 1.71 Å, 1 Pr at 2.40 Å, 3 Na at 2.53–2.83 Å
O ×8 at 0.0531 0.9297 0.2630; neighbours 1 V at 1.70 Å, 2 Na at 2.32–3.02 Å, 1 Pr at 2.39 Å
O ×8 at 0.6424 0.9283 0.3055; neighbours 1 V at 1.69 Å, 3 Na at 2.32–2.43 Å
O ×8 at 0.7261 0.9655 0.4848; neighbours 1 V at 1.69 Å, 1 Na at 2.31 Å, 2 Pr at 2.76–2.85 Å
O ×8 at 0.0228 0.1328 0.5835; neighbours 1 V at 1.70 Å, 3 Na at 2.44–2.52 Å, 1 Pr at 2.85 Å
O ×8 at 0.9460 0.4866 0.1239; neighbours 1 V at 1.72 Å, 2 Na at 2.37–2.47 Å, 1 Pr at 2.44 Å
O ×8 at 0.8862 0.0306 0.3800; neighbours 1 V at 1.71 Å, 2 Na at 2.32–2.55 Å, 1 Pr at 2.42 Å
O ×8 at 0.9585 0.3464 0.3524; neighbours 1 V at 1.73 Å, 1 Pr at 2.37 Å, 2 Na at 2.44–2.53 Å
O ×8 at 0.8764 0.1608 0.5861; neighbours 1 V at 1.73 Å, 1 Pr at 2.38 Å, 2 Na at 2.39–2.54 Å
O ×8 at 0.8006 0.7162 0.3427; neighbours 1 V at 1.71 Å, 1 Pr at 2.48 Å, 4 Na at 2.56–2.93 Å
O ×8 at 0.7850 0.0179 0.6359; neighbours 1 V at 1.72 Å, 2 Na at 2.25–2.58 Å, 1 Pr at 2.44 Å
Volume 190.2 Å³ per formula unit, formation energy -864 kcal/mol

NaPrV4O12
Space group P1 (No. 1), 18 atoms in the conventional cell
Cell: a = 5.235 Å, b = 5.236 Å, c = 7.735 Å, α = 89.00 °, β = 89.02 °, γ = 88.25 °
Na ×1 at 0.5052 0.4927 0.5006; neighbours 12 O at 2.36–3.04 Å
Pr ×1 at 0.9811 0.0197 0.0001; neighbours 12 O at 2.45–3.08 Å
V ×1 at 0.9801 0.4640 0.7145; neighbours 6 O at 1.66–2.37 Å
V ×1 at 0.0491 0.5067 0.2330; neighbours 6 O at 1.66–2.21 Å
V ×1 at 0.4931 0.9513 0.7671; neighbours 6 O at 1.66–2.21 Å
V ×1 at 0.5367 0.0194 0.2853; neighbours 6 O at 1.66–2.37 Å
O ×1 at 0.1975 0.2025 0.2462; neighbours 2 V at 1.75–2.02 Å, 1 Pr at 2.46 Å, 1 Na at 3.02 Å
O ×1 at 0.2151 0.2299 0.7541; neighbours 2 V at 1.74–2.03 Å, 1 Pr at 2.50 Å, 1 Na at 2.82 Å
O ×1 at 0.7971 0.8022 0.7556; neighbours 2 V at 1.75–2.02 Å, 1 Pr at 2.45 Å, 1 Na at 3.04 Å
O ×1 at 0.7708 0.7850 0.2438; neighbours 2 V at 1.74–2.03 Å, 1 Pr at 2.49 Å, 1 Na at 2.86 Å
O ×1 at 0.7264 0.2950 0.7849; neighbours 2 V at 1.70–2.21 Å, 1 Pr at 2.55 Å, 1 Na at 2.68 Å
O ×1 at 0.7049 0.2736 0.2150; neighbours 2 V at 1.70–2.21 Å, 1 Pr at 2.55 Å, 1 Na at 2.69 Å
O ×1 at 0.2897 0.7253 0.7210; neighbours 2 V at 1.66–2.15 Å, 1 Na at 2.36 Å, 1 Pr at 3.08 Å
O ×1 at 0.2754 0.7099 0.2792; neighbours 2 V at 1.66–2.15 Å, 1 Na at 2.36 Å, 1 Pr at 3.08 Å
O ×1 at 0.9554 0.4759 0.5006; neighbours 2 V at 1.66–2.12 Å, 2 Na at 2.36–2.88 Å
O ×1 at 0.0327 0.5353 0.0129; neighbours 2 V at 1.71–2.37 Å, 2 Pr at 2.54–2.72 Å
O ×1 at 0.5268 0.0423 0.4993; neighbours 2 V at 1.66–2.12 Å, 2 Na at 2.36–2.88 Å
O ×1 at 0.4628 0.9692 0.9871; neighbours 2 V at 1.71–2.37 Å, 2 Pr at 2.53–2.74 Å
Volume 211.9 Å³ per formula unit, formation energy -1050 kcal/mol

NaPrZrVO6
Space group F-43m (No. 216), 40 atoms in the conventional cell
Cell: a = 7.860 Å
Na ×4 at 0.0000 0.0000 0.5000; neighbours 12 O at 2.78 Å
Pr ×4 at 0.0000 0.5000 0.5000; neighbours 12 O at 2.78 Å
Zr ×4 at 0.2500 0.2500 0.7500; neighbours 6 O at 2.04 Å
V ×4 at 0.2500 0.2500 0.2500; neighbours 6 O at 1.89 Å
O ×24 at 0.0093 0.2500 0.2500; neighbours 1 V at 1.89 Å, 1 Zr at 2.04 Å, 2 Pr at 2.78 Å, 2 Na at 2.78 Å
Volume 121.4 Å³ per formula unit, formation energy -701 kcal/mol
Same arrangement of atoms: SrCaCoCeO6, KLaCeGeO6, BaCrInWO6, CaEuFeSbO6

* * *

Relaxed crystal structures (±0.03 eV/atom)

### Na2PrWO6
Space group P1 (No. 1), 40 atoms in the conventional cell
Cell: a = 8.008 Å, b = 8.025 Å, c = 8.047 Å, α = 89.91 °, β = 89.98 °, γ = 89.99 °
Na ×1 at 0.5011 0.5079 0.4621; neighbours 9 O at 2.49–3.04 Å
Na ×1 at 0.9951 0.0077 0.9619; neighbours 9 O at 2.48–3.05 Å
Na ×1 at 0.5005 0.9972 0.9572; neighbours 7 O at 2.34–3.03 Å
Na ×1 at 0.0017 0.0313 0.5024; neighbours 6 O at 2.32–2.72 Å
Na ×1 at 0.9941 0.4992 0.0013; neighbours 8 O at 2.35–2.99 Å
Na ×1 at 0.9998 0.4975 0.4572; neighbours 7 O at 2.33–3.04 Å
Na ×1 at 0.4996 0.5302 0.0024; neighbours 6 O at 2.32–2.73 Å
Na ×1 at 0.4928 0.9994 0.5013; neighbours 8 O at 2.34–3.00 Å
Pr ×1 at 0.2479 0.7615 0.2414; neighbours 6 O at 2.06–2.33 Å
Pr ×1 at 0.7540 0.7490 0.7371; neighbours 6 O at 2.09–2.35 Å
Pr ×1 at 0.7438 0.2484 0.2385; neighbours 6 O at 2.09–2.35 Å
Pr ×1 at 0.2503 0.2625 0.7429; neighbours 6 O at 2.06–2.33 Å
W ×1 at 0.7512 0.2537 0.7459; neighbours 6 O at 1.84–2.03 Å
W ×1 at 0.2539 0.2518 0.2420; neighbours 6 O at 1.83–2.08 Å
W ×1 at 0.2451 0.7514 0.7421; neighbours 6 O at 1.83–2.07 Å
W ×1 at 0.7481 0.7544 0.2462; neighbours 6 O at 1.84–2.02 Å
O ×1 at 0.5231 0.2027 0.7157; neighbours 1 W at 1.89 Å, 1 Pr at 2.25 Å, 2 Na at 2.39–2.55 Å
O ×1 at 0.4809 0.2192 0.3104; neighbours 1 W at 1.92 Å, 1 Pr at 2.20 Å, 2 Na at 2.34–2.63 Å
O ×1 at 0.4805 0.7884 0.7155; neighbours 1 W at 1.92 Å, 1 Pr at 2.22 Å, 3 Na at 2.42–3.04 Å
O ×1 at 0.5175 0.7749 0.3051; neighbours 1 W at 1.91 Å, 1 Pr at 2.22 Å, 2 Na at 2.41–2.49 Å
O ×1 at 0.7941 0.2875 0.5235; neighbours 1 W at 1.84 Å, 1 Pr at 2.35 Å, 3 Na at 2.42–2.98 Å
O ×1 at 0.7807 0.6869 0.4859; neighbours 1 W at 2.02 Å, 1 Pr at 2.09 Å, 2 Na at 2.33–2.67 Å
O ×1 at 0.2111 0.2984 0.4922; neighbours 1 Pr at 2.06 Å, 1 W at 2.08 Å, 3 Na at 2.34–2.88 Å
O ×1 at 0.2099 0.7022 0.5226; neighbours 1 W at 1.83 Å, 1 Pr at 2.33 Å, 2 Na at 2.41–2.85 Å
O ×1 at 0.7103 0.4741 0.8013; neighbours 1 W at 1.85 Å, 1 Pr at 2.29 Å, 2 Na at 2.38–2.79 Å
O ×1 at 0.2930 0.5231 0.8011; neighbours 1 W at 1.93 Å, 1 Pr at 2.17 Å, 2 Na at 2.32–2.89 Å
O ×1 at 0.7039 0.5093 0.2148; neighbours 1 W at 2.02 Å, 1 Pr at 2.13 Å, 3 Na at 2.37–2.89 Å
O ×1 at 0.2948 0.4825 0.2204; neighbours 1 W at 1.89 Å, 1 Pr at 2.28 Å, 4 Na at 2.43–3.04 Å
O ×1 at 0.9836 0.2747 0.8064; neighbours 1 W at 1.93 Å, 1 Pr at 2.20 Å, 2 Na at 2.39–2.48 Å
O ×1 at 0.0208 0.2876 0.2161; neighbours 1 W at 1.90 Å, 1 Pr at 2.25 Å, 3 Na at 2.43–3.05 Å
O ×1 at 0.0199 0.7184 0.8089; neighbours 1 W at 1.90 Å, 1 Pr at 2.22 Å, 2 Na at 2.35–2.64 Å
O ×1 at 0.9778 0.7022 0.2154; neighbours 1 W at 1.90 Å, 1 Pr at 2.22 Å, 2 Na at 2.38–2.55 Å
O ×1 at 0.7196 0.1875 0.9870; neighbours 1 W at 2.03 Å, 1 Pr at 2.09 Å, 2 Na at 2.34–2.64 Å
O ×1 at 0.7080 0.7875 0.0230; neighbours 1 W at 1.84 Å, 1 Pr at 2.35 Å, 3 Na at 2.42–2.94 Å
O ×1 at 0.2922 0.2021 0.0233; neighbours 1 W at 1.83 Å, 1 Pr at 2.33 Å, 2 Na at 2.40–2.89 Å
O ×1 at 0.2895 0.7986 0.9911; neighbours 1 Pr at 2.06 Å, 1 W at 2.07 Å, 3 Na at 2.34–2.90 Å
O ×1 at 0.7986 0.0099 0.7164; neighbours 1 W at 2.01 Å, 1 Pr at 2.13 Å, 3 Na at 2.37–3.00 Å
O ×1 at 0.2075 0.9827 0.7191; neighbours 1 W at 1.89 Å, 1 Pr at 2.28 Å, 4 Na at 2.43–3.03 Å
O ×1 at 0.7928 0.9740 0.3003; neighbours 1 W at 1.85 Å, 1 Pr at 2.29 Å, 2 Na at 2.38–2.90 Å
O ×1 at 0.2108 0.0226 0.3026; neighbours 1 W at 1.93 Å, 1 Pr at 2.17 Å, 2 Na at 2.32–2.77 Å
Volume 129.3 Å³ per formula unit, formation energy −2.485 eV/atom

---

### NaPrZr4O12
Space group Cm (No. 8), 36 atoms in the conventional cell
Cell: a = 7.897 Å, b = 7.955 Å, c = 8.178 Å, β = 90.06 °
Na ×2 at 0.5133 0.0000 0.0075; neighbours 4 O at 2.24–2.27 Å
Pr ×2 at 0.9734 0.0000 0.4858; neighbours 10 O at 2.18–3.21 Å
Zr ×4 at 0.2514 0.2434 0.2340; neighbours 6 O at 2.00–2.25 Å
Zr ×4 at 0.2472 0.2338 0.7657; neighbours 6 O at 1.98–2.24 Å
O ×4 at 0.5021 0.2942 0.2974; neighbours 2 Zr at 2.06–2.09 Å, 1 Pr at 2.26 Å
O ×4 at 0.4954 0.6919 0.7027; neighbours 2 Zr at 2.08–2.11 Å, 1 Pr at 2.35 Å
O ×2 at 0.7488 0.0000 0.3311; neighbours 1 Pr at 2.18 Å, 2 Zr at 2.19 Å
O ×2 at 0.3063 0.0000 0.1996; neighbours 2 Zr at 2.00 Å, 1 Na at 2.27 Å
O ×2 at 0.3208 0.0000 0.8053; neighbours 2 Zr at 1.98 Å, 1 Na at 2.24 Å
O ×2 at 0.7389 0.0000 0.6752; neighbours 2 Zr at 2.24 Å, 1 Pr at 2.42 Å
O ×4 at 0.7174 0.8021 0.9981; neighbours 2 Zr at 1.99 Å, 1 Na at 2.25 Å
O ×4 at 0.2350 0.1734 0.4999; neighbours 2 Zr at 2.23–2.25 Å, 2 Pr at 2.49–3.21 Å
Volume 256.9 Å³ per formula unit, formation energy −2.877 eV/atom